Lowest-energy products of mixtures of solids, 0 K (calculated, from a machine-learned potential)

EuF2 + Mg: no products of lower energy found
SrBr2 + NiBr2: no products of lower energy found
LuN + YN: no products of lower energy found
Ce2O3 + 2 Y = 2 Ce + Y2O3   -114 ± 13 kJ/mol
InBr3 + Hg2Br2: no products of lower energy found
DyF3 + V: no products of lower energy found

---

ZrCl4 + 2 Eu → Zr + 2 EuCl2   -663 ± 13 kJ/mol
SnO2 + U → Sn + UO2   -512 ± 8 kJ/mol
Yb2O3 + Bi2O3: no products of lower energy found

---

CuCl2 + PCl5: no products of lower energy found
AuBr3 + Tm ⟶ Au + TmBr3   -177 ± 2 kcal/mol
ZnI2 + HoI3: no products of lower energy found
MgCl2 + AsCl5: no products of lower energy found
TaF5 + CoF2: no products of lower energy found
SbCl5 + RhCl3: no products of lower energy found
AgBr + CoBr2: no products of lower energy found
CoI2 + 2 Ag ⟶ Co + 2 AgI   -9 ± 2 kcal/mol
RhBr3 + PaBr5: no products of lower energy found
3 NiCl2 + 5 Sn ⟶ 3 SnCl2 + Ni3Sn2   -54 ± 6 kcal/mol

---

FeI2 + HoI3: no products of lower energy found
2 AsBr3 + 3 Ba = 2 As + 3 BaBr2   -447 ± 5 kcal/mol
Al2Te3 + Y2Te3: no products of lower energy found